Mixtures of solids and their lowest-energy products at 0 K (computed, from a machine-learned potential)

ScBr3 + Pr ⟶ Sc + PrBr3
Formation energies (eV): ScBr3 -7.37; Pr 0.00; Sc 0.00; PrBr3 -8.79.
ΔE = 1×(0.00) + 1×(-8.79) − 1×(-7.37) − 1×(0.00) = -1.42 ± 0.1 eV

EuCl2 + Nb: no products of lower energy found

YbF3 + IrF4: no products of lower energy found


ScBr3 + KBr: no products of lower energy found
AgI + AlI3: no products of lower energy found
LaCl3 + PrCl3: no products of lower energy found
4 AsF3 + 3 Hf -> 4 As + 3 HfF4   -561 ± 9 kcal/mol
Tm2O3 + P2O5 -> 2 TmPO4   -125 ± 5 kcal/mol
Ge3N4 + ScN: no products of lower energy found
XeF6 + 2 Tl -> Xe + 2 TlF3   -271 ± 4 kcal/mol
PrCl3 + WCl6: no products of lower energy found


Crystal structures of ScC (±7 meV/atom)

a) P6_3/mmc, 26.4 Å³ per formula unit, energy above the lowest 283 meV/atom
   Sc: 6 C at 2.37 Å, 8 Sc at 3.01–3.18 Å
   C: 6 Sc at 2.37 Å
b) P6_3/mmc, 30.7 Å³ per formula unit, energy above the lowest 317 meV/atom
   Sc: 5 C at 2.27–2.30 Å, 12 Sc at 3.23–3.93 Å
   C: 5 Sc at 2.27–2.30 Å
c) F-43m, 33.1 Å³ per formula unit, energy above the lowest 711 meV/atom
   Sc: 4 C at 2.21 Å, 12 Sc at 3.60 Å
   C: 4 Sc at 2.21 Å
d) Fm-3m, 25.5 Å³ per formula unit, energy above the lowest 0 meV/atom
   Sc: 6 C at 2.34 Å, 12 Sc at 3.30 Å
   C: 6 Sc at 2.34 Å


Relaxed crystal structure (±0.03 eV per atom)

Na3CaScSiS2O12
Space group Cc (No. 9), 240 atoms in the conventional cell
Cell: a = 15.902 Å, b = 9.075 Å, c = 21.987 Å, β = 90.69 °
Na ×4 at 0.4946 0.8633 0.2310; neighbours 6 O at 2.24–2.63 Å
Na ×4 at 0.3233 0.3008 0.2271; neighbours 7 O at 2.34–2.84 Å
Na ×4 at 0.1832 0.8554 0.5805; neighbours 7 O at 2.37–2.60 Å
Na ×4 at 0.4764 0.8397 0.6001; neighbours 6 O at 2.23–2.79 Å
Na ×4 at 0.3455 0.3487 0.9185; neighbours 7 O at 2.43–2.98 Å
Na ×4 at 0.0028 0.3176 0.9229; neighbours 8 O at 2.22–2.93 Å
Na ×4 at 0.4955 0.5851 0.5038; neighbours 7 O at 2.35–3.01 Å
Na ×4 at 0.1349 0.4585 0.8336; neighbours 5 O at 2.31–2.67 Å
Na ×4 at 0.2987 0.9648 0.1676; neighbours 7 O at 2.33–2.91 Å
Ca ×4 at 0.0062 0.9859 0.3518; neighbours 6 O at 2.20–2.43 Å
Ca ×4 at 0.1643 0.4941 0.6742; neighbours 7 O at 2.13–3.05 Å
Ca ×4 at 0.3479 0.0003 0.0075; neighbours 7 O at 2.24–2.80 Å
Sc ×4 at 0.4965 0.5225 0.6539; neighbours 6 O at 1.94–2.28 Å
Sc ×4 at 0.1794 0.4878 0.9816; neighbours 6 O at 2.02–2.24 Å
Sc ×4 at 0.3366 0.0093 0.3241; neighbours 6 O at 1.98–2.32 Å
Si ×4 at 0.4970 0.1824 0.2601; neighbours 4 O at 1.59–1.67 Å
Si ×4 at 0.3217 0.6690 0.5828; neighbours 4 O at 1.60–1.65 Å
Si ×4 at 0.4908 0.1426 0.9305; neighbours 4 O at 1.60–1.71 Å
S ×4 at 0.3544 0.6478 0.2554; neighbours 4 O at 1.45–1.50 Å
S ×4 at 0.1515 0.1280 0.2397; neighbours 4 O at 1.44–1.49 Å
S ×4 at 0.1693 0.2106 0.5887; neighbours 4 O at 1.45–1.49 Å
S ×4 at 0.0254 0.6875 0.5695; neighbours 4 O at 1.45–1.48 Å
S ×4 at 0.3182 0.6877 0.9085; neighbours 4 O at 1.45–1.49 Å
S ×4 at 0.1831 0.1448 0.9209; neighbours 4 O at 1.45–1.49 Å
O ×4 at 0.0153 0.7471 0.3262; neighbours 1 Si at 1.59 Å, 2 Na at 2.22–2.67 Å, 1 Ca at 2.24 Å
O ×4 at 0.3849 0.5914 0.3136; neighbours 1 S at 1.45 Å, 1 Ca at 2.30 Å, 1 Na at 2.46 Å
O ×4 at 0.0969 0.0742 0.2866; neighbours 1 S at 1.44 Å, 1 Ca at 2.20 Å
O ×4 at 0.4796 0.6848 0.7098; neighbours 1 Si at 1.66 Å, 1 Sc at 1.94 Å, 2 Na at 2.52–2.79 Å
O ×4 at 0.1252 0.9373 0.6805; neighbours 1 S at 1.49 Å, 1 Sc at 2.26 Å, 2 Na at 2.51–2.91 Å
O ×4 at 0.4218 0.3667 0.7085; neighbours 1 S at 1.50 Å, 1 Sc at 2.21 Å, 1 Na at 2.43 Å
O ×4 at 0.1948 0.2524 0.6503; neighbours 1 S at 1.46 Å, 1 Ca at 2.31 Å, 1 Na at 2.60 Å
O ×4 at 0.0241 0.5871 0.6224; neighbours 1 S at 1.48 Å, 2 Na at 2.42–2.48 Å, 1 Ca at 2.63 Å
O ×4 at 0.2563 0.6349 0.6356; neighbours 1 Si at 1.60 Å, 1 Ca at 2.13 Å, 2 Na at 2.34–2.60 Å
O ×4 at 0.1652 0.6558 0.0498; neighbours 1 S at 1.48 Å, 1 Sc at 2.15 Å, 1 Ca at 3.05 Å
O ×4 at 0.2834 0.3927 0.0173; neighbours 1 Si at 1.65 Å, 1 Sc at 2.02 Å, 1 Na at 2.43 Å
O ×4 at 0.1028 0.3420 0.0344; neighbours 1 S at 1.48 Å, 1 Sc at 2.15 Å, 2 Na at 2.42–2.91 Å
O ×4 at 0.3001 0.7910 0.9566; neighbours 1 S at 1.45 Å, 1 Ca at 2.33 Å
O ×4 at 0.2288 0.1092 0.9764; neighbours 1 S at 1.45 Å, 1 Ca at 2.24 Å, 1 Na at 2.43 Å
O ×4 at 0.4587 0.1505 0.9994; neighbours 1 Si at 1.61 Å, 2 Na at 2.23–2.47 Å, 1 Ca at 2.24 Å
O ×4 at 0.3172 0.2358 0.3489; neighbours 1 S at 1.48 Å, 1 Sc at 2.15 Å, 1 Na at 2.75 Å
O ×4 at 0.4136 0.9501 0.3917; neighbours 1 Si at 1.71 Å, 1 Sc at 1.99 Å, 2 Na at 2.63–2.98 Å, 1 Ca at 2.80 Å
O ×4 at 0.2232 0.9227 0.3677; neighbours 1 S at 1.47 Å, 1 Sc at 2.20 Å
O ×4 at 0.4000 0.3851 0.4185; neighbours 1 S at 1.47 Å, 1 Ca at 2.43 Å, 3 Na at 2.46–3.01 Å
O ×4 at 0.4958 0.6915 0.4062; neighbours 1 Si at 1.60 Å, 1 Ca at 2.22 Å, 2 Na at 2.35–2.44 Å
O ×4 at 0.0956 0.9014 0.4275; neighbours 1 S at 1.46 Å, 1 Ca at 2.31 Å, 2 Na at 2.48–2.86 Å
O ×4 at 0.0828 0.1472 0.5896; neighbours 1 S at 1.49 Å, 1 Sc at 2.28 Å, 2 Na at 2.40–2.44 Å
O ×4 at 0.0311 0.8415 0.5898; neighbours 1 S at 1.47 Å, 1 Sc at 2.24 Å, 2 Na at 2.43–2.96 Å
O ×4 at 0.4141 0.5905 0.5940; neighbours 1 Si at 1.65 Å, 1 Sc at 1.95 Å, 2 Na at 2.38–2.47 Å
O ×4 at 0.0699 0.4285 0.7399; neighbours 1 Si at 1.60 Å, 1 Ca at 2.18 Å, 2 Na at 2.24–2.31 Å
O ×4 at 0.1457 0.7107 0.7366; neighbours 1 S at 1.47 Å, 1 Ca at 2.42 Å, 2 Na at 2.50–2.84 Å
O ×4 at 0.2796 0.4336 0.7376; neighbours 1 S at 1.45 Å, 1 Ca at 2.35 Å, 1 Na at 2.52 Å
O ×4 at 0.2525 0.5715 0.9065; neighbours 1 S at 1.49 Å, 1 Sc at 2.17 Å, 2 Na at 2.52–2.65 Å
O ×4 at 0.1859 0.3077 0.9123; neighbours 1 S at 1.49 Å, 1 Sc at 2.24 Å, 3 Na at 2.34–2.93 Å
O ×4 at 0.0767 0.5424 0.9273; neighbours 1 Si at 1.64 Å, 1 Sc at 2.07 Å, 2 Na at 2.36–2.39 Å
O ×4 at 0.2282 0.8987 0.0663; neighbours 1 S at 1.45 Å, 2 Na at 2.37–2.55 Å, 1 Ca at 2.49 Å
O ×4 at 0.3329 0.1513 0.0880; neighbours 1 Si at 1.64 Å, 1 Ca at 2.25 Å, 3 Na at 2.30–2.50 Å
O ×4 at 0.4517 0.8302 0.0307; neighbours 1 S at 1.45 Å, 1 Ca at 2.31 Å, 1 Na at 2.52 Å
O ×4 at 0.4093 0.0821 0.2583; neighbours 1 Si at 1.67 Å, 1 Sc at 1.98 Å, 3 Na at 2.48–2.85 Å
O ×4 at 0.3380 0.8083 0.2607; neighbours 1 S at 1.48 Å, 1 Sc at 2.29 Å, 2 Na at 2.56–2.63 Å
O ×4 at 0.2401 0.0842 0.2507; neighbours 1 S at 1.48 Å, 1 Sc at 2.32 Å, 2 Na at 2.33–2.43 Å
Volume 264.4 Å³ per formula unit, formation energy -50.57 eV per formula unit


Crystal structures of Ca3Sc2N4 (±6 kJ/mol)

a) C2/c, 140.2 Å³ per formula unit, energy above the lowest 0.0 kJ/mol; a = 10.860 Å, b = 8.500 Å, c = 6.073 Å, β = 90.6 °
   Ca (0.612, 0.370, 0.994): 5 N at 2.49–2.66 Å
   Ca (0.500, 0.105, 0.750): 6 N at 2.48–2.59 Å
   Sc (0.309, 0.877, 0.605): 4 N at 2.09–2.19 Å
   N (0.619, 0.332, 0.561): 2 Sc at 2.11–2.19 Å, 4 Ca at 2.55–2.65 Å
   N (0.352, 0.916, 0.937): 2 Sc at 2.09 Å, 4 Ca at 2.48–2.66 Å
b) Pnna, 150.8 Å³ per formula unit, energy above the lowest 19.2 kJ/mol; a = 9.265 Å, b = 11.305 Å, c = 5.759 Å
   Ca (0.394, 0.591, 0.336): 4 N at 2.34–2.65 Å
   Ca (0.442, 0.250, 0.250): 4 N at 2.47–2.49 Å
   Sc (0.750, 0.000, 0.293): 4 N at 2.12 Å
   Sc (0.721, 0.750, 0.250): 4 N at 2.06–2.13 Å
   N (0.640, 0.893, 0.046): 2 Sc at 2.13 Å, 4 Ca at 2.39–2.65 Å
   N (0.644, 0.146, 0.449): 2 Sc at 2.06–2.12 Å, 2 Ca at 2.34–2.49 Å


Relaxed crystal structure (±5 kJ/mol per atom)

### ScNi4Cd
Space group F-43m (No. 216), 24 atoms in the conventional cell
Cell: a = 6.844 Å
Sc ×4; neighbours 12 Ni at 2.84 Å, 4 Cd at 2.96 Å
Cd ×4; neighbours 12 Ni at 2.84 Å, 4 Sc at 2.96 Å
Ni ×16; neighbours 6 Ni at 2.41–2.43 Å, 3 Cd at 2.84 Å, 3 Sc at 2.84 Å
Volume 80.1 Å³ per formula unit, formation energy -222 kJ/mol


Crystal structures of Sc2CdGa (±0.6 kcal/mol)

1) P4/mmm, 79.8 Å³ per formula unit, relative energy 0.0 kcal/mol; a = 4.834 Å, c = 3.414 Å
   Sc (0.500, 0.000, 0.500): 4 Cd at 2.96 Å, 4 Ga at 2.96 Å, 6 Sc at 3.41 Å
   Cd (0.500, 0.500, 0.000): 8 Sc at 2.96 Å, 2 Cd at 3.41 Å
   Ga (0.000, 0.000, 0.000): 8 Sc at 2.96 Å
2) Fm-3m, 79.7 Å³ per formula unit, relative energy 0.0 kcal/mol; a = 6.830 Å
   Sc (0.250, 0.750, 0.250): 4 Ga at 2.96 Å, 4 Cd at 2.96 Å, 6 Sc at 3.42 Å
   Cd (0.500, 0.500, 0.000): 8 Sc at 2.96 Å
   Ga (0.500, 0.500, 0.500): 8 Sc at 2.96 Å


Relaxed crystal structures (±0.05 eV/atom)

### LiScCd2
Space group Pm (No. 6), 4 atoms in the conventional cell
Cell: a = 4.948 Å, b = 3.333 Å, c = 4.951 Å, β = 90.37 °
Li ×1 at 0.1273 0.5000 0.1326
Sc ×1 at 0.6220 0.5000 0.6162
Cd ×1 at 0.1217 0.0000 0.6363
Cd ×1 at 0.6291 0.0000 0.1149
Volume 81.7 Å³ per formula unit, formation energy -0.223 eV/atom

---

### CH2F9O3SSb
Space group P-1 (No. 2), 34 atoms in the conventional cell
Cell: a = 7.009 Å, b = 7.547 Å, c = 8.720 Å, α = 72.66 °, β = 72.75 °, γ = 84.42 °
Sb ×2 at 0.6286 0.8935 0.7441
H ×2 at 0.7197 0.2716 0.4687
H ×2 at 0.5747 0.6845 0.1390
C ×2 at 0.9768 0.6785 0.2238
S ×2 at 0.7782 0.5156 0.2553
O ×2 at 0.5962 0.6406 0.2538
O ×2 at 0.7488 0.4111 0.4352
O ×2 at 0.8296 0.4170 0.1352
F ×2 at 0.9307 0.7515 0.3494
F ×2 at 0.9858 0.8062 0.0822
F ×2 at 0.1452 0.5840 0.2172
F ×2 at 0.5786 0.7116 0.9567
F ×2 at 0.3608 0.9634 0.7892
F ×2 at 0.8977 0.8254 0.6960
F ×2 at 0.5802 0.7171 0.6485
F ×2 at 0.6791 0.0716 0.8369
F ×2 at 0.6831 0.0766 0.5302
Volume 210.2 Å³ per formula unit, formation energy -1.790 eV/atom

---

### CdPbP14
Space group Pnma (No. 62), 64 atoms in the conventional cell
Cell: a = 12.794 Å, b = 9.831 Å, c = 10.750 Å
Cd ×4 at 0.3162 0.2500 0.9953
P ×8 at 0.3609 0.0454 0.8612
P ×4 at 0.1686 0.2500 0.1518
P ×8 at 0.0688 0.5827 0.7900
P ×8 at 0.3214 0.0763 0.6659
P ×8 at 0.0741 0.0800 0.0827
P ×4 at 0.4156 0.2500 0.5987
P ×8 at 0.0298 0.0763 0.6516
P ×4 at 0.4681 0.2500 0.1612
P ×4 at 0.0573 0.2500 0.7792
Pb ×4 at 0.6752 0.2500 0.0916
Volume 338.0 Å³ per formula unit, formation energy -0.060 eV/atom


Numbers of Cl neighbours of Sc, 88 sites with Cl alone

| neighbours | share |
| --- | --- |
| 6 | 70% |
| 5 | 18% |
| 3 | 7% |
| 4 | 5% |


Median bond lengths in relaxed crystals

{"bond": "Sc(III)–Cl", "neighbours": "6", "average length, median (Å)": "2.47", "average length, middle 80% (Å)": "2.46–2.49", "crystals": "27", "example": "NaScCl4"}